Relaxed crystal structures (computed, machine-learned potential, ±5 kJ/mol per atom)

Zr3Mn2Ni4
Space group P-1 (No. 2), 18 atoms in the conventional cell
Cell: a = 4.962 Å, b = 4.964 Å, c = 12.221 Å, α = 89.55 °, β = 89.57 °, γ = 60.49 °
Zr ×2 at 0.6656 0.1561 0.7094; neighbours 8 Ni at 2.86–2.96 Å, 4 Mn at 2.91–2.95 Å, 4 Zr at 3.04–3.06 Å
Zr ×2 at 0.9975 0.5093 0.3744; neighbours 7 Ni at 2.89–2.94 Å, 5 Mn at 2.91–2.96 Å, 4 Zr at 3.05–3.07 Å
Zr ×2 at 0.3315 0.8321 0.0419; neighbours 9 Ni at 2.88–2.93 Å, 3 Mn at 2.92 Å, 4 Zr at 3.04 Å
Mn ×1 at 0.5000 0.0000 0.5000; neighbours 4 Ni at 2.48 Å, 2 Mn at 2.48 Å, 6 Zr at 2.91–2.96 Å
Mn ×2 at 0.8328 0.3350 0.1663; neighbours 6 Ni at 2.47–2.49 Å, 6 Zr at 2.91–2.94 Å
Mn ×1 at 0.5000 0.5000 0.5000; neighbours 2 Mn at 2.48 Å, 4 Ni at 2.50 Å, 6 Zr at 2.92–2.95 Å
Ni ×2 at 0.8342 0.8344 0.1650; neighbours 2 Mn at 2.48 Å, 4 Ni at 2.49–2.52 Å, 6 Zr at 2.88–2.95 Å
Ni ×2 at 0.6652 0.1701 0.3328; neighbours 3 Mn at 2.47–2.50 Å, 3 Ni at 2.50–2.52 Å, 6 Zr at 2.87–2.95 Å
Ni ×1 at 0.0000 0.5000 0.0000; neighbours 2 Mn at 2.47 Å, 4 Ni at 2.49 Å, 6 Zr at 2.90–2.93 Å
Ni ×1 at 0.0000 0.0000 0.5000; neighbours 4 Mn at 2.48–2.50 Å, 2 Ni at 2.51 Å, 6 Zr at 2.89–2.94 Å
Ni ×2 at 0.3342 0.3347 0.1656; neighbours 2 Mn at 2.48 Å, 4 Ni at 2.49 Å, 6 Zr at 2.86–2.96 Å
Volume 131.0 Å³ per formula unit, formation energy -302 kJ/mol

Mn7Cr12O48
Space group P1 (No. 1), 67 atoms in the conventional cell
Cell: a = 4.889 Å, b = 10.000 Å, c = 17.103 Å, α = 89.87 °, β = 89.67 °, γ = 88.36 °
Mn: neighbours 5 to 6 O at 1.78–2.25 Å
Cr: neighbours 4 O at 1.56–1.80 Å
O: neighbours 1 Cr at 1.56–1.80 Å, 0 to 2 Mn at 1.78–2.25 Å
Volume 835.8 Å³ per formula unit, formation energy -10372 kJ/mol

ZrPt2In
Space group Fm-3m (No. 225), 16 atoms in the conventional cell
Cell: a = 6.548 Å
Zr ×4 at 0.0000 0.0000 0.5000; neighbours 8 Pt at 2.84 Å, 6 In at 3.27 Å
In ×4 at 0.5000 0.5000 0.0000; neighbours 8 Pt at 2.84 Å, 6 Zr at 3.27 Å
Pt ×8 at 0.2500 0.2500 0.2500; neighbours 4 Zr at 2.84 Å, 4 In at 2.84 Å, 6 Pt at 3.27 Å
Volume 70.2 Å³ per formula unit, formation energy -336 kJ/mol
Same arrangement of atoms: VRh2Sn, ZrCo2In, TaNb2W, LiSc2Ir